Crystal structures (computed, machine-learned potential, ±3 kJ/mol per atom)

### VF5
Space group Cc (No. 9), 24 atoms in the conventional cell
Cell: a = 9.353 Å, b = 4.733 Å, c = 8.109 Å, β = 115.82 °
V ×4; neighbours 5 F at 1.69–1.73 Å
F ×4; neighbours 1 V at 1.73 Å
F ×4; neighbours 1 V at 1.73 Å
F ×4; neighbours 1 V at 1.73 Å
F ×4; neighbours 1 V at 1.69 Å
F ×4; neighbours 1 V at 1.73 Å
Volume 80.8 Å³ per formula unit, formation energy -1486 kJ/mol

---

### VF5
Space group Cmce (No. 64), 48 atoms in the conventional cell
Cell: a = 8.021 Å, b = 7.022 Å, c = 11.906 Å
V ×8; neighbours 6 F at 1.69–1.97 Å
F ×8; neighbours 2 V at 1.97 Å
F ×8; neighbours 1 V at 1.73 Å
F ×16; neighbours 1 V at 1.69 Å
F ×8; neighbours 1 V at 1.73 Å
Volume 83.8 Å³ per formula unit, formation energy -1498 kJ/mol

---

### VF3
Space group C2/c (No. 15), 16 atoms in the conventional cell
Cell: a = 8.797 Å, b = 5.042 Å, c = 5.369 Å, β = 123.46 °
V ×4; neighbours 6 F at 1.91–1.96 Å
F ×8; neighbours 2 V at 1.91–1.96 Å
F ×4; neighbours 2 V at 1.93 Å
Volume 49.7 Å³ per formula unit, formation energy -1222 kJ/mol

---

### V2F7
Space group C2/m (No. 12), 36 atoms in the conventional cell
Cell: a = 9.631 Å, b = 10.744 Å, c = 6.328 Å, β = 130.82 °
V ×2; neighbours 6 F at 1.91–1.94 Å
V ×2; neighbours 6 F at 1.91–1.95 Å
V ×4; neighbours 6 F at 1.73–1.92 Å
F ×8; neighbours 1 V at 1.73 Å
F ×8; neighbours 2 V at 1.91–1.94 Å
F ×8; neighbours 2 V at 1.91 Å
F ×4; neighbours 2 V at 1.91–1.95 Å
Volume 123.9 Å³ per formula unit, formation energy -2602 kJ/mol

---

### VF5
Space group Cmce (No. 64), 48 atoms in the conventional cell
Cell: a = 5.354 Å, b = 16.186 Å, c = 7.483 Å
V ×8; neighbours 6 F at 1.70–1.96 Å
F ×16; neighbours 1 V at 1.70 Å
F ×8; neighbours 2 V at 1.96 Å
F ×8; neighbours 1 V at 1.73 Å
F ×8; neighbours 1 V at 1.72 Å
Volume 81.1 Å³ per formula unit, formation energy -1506 kJ/mol

---

### VF4
Space group P2_1/c (No. 14), 10 atoms in the conventional cell
Cell: a = 5.071 Å, b = 5.307 Å, c = 5.305 Å, β = 121.54 °
V ×2; neighbours 6 F at 1.72–1.92 Å
F ×4; neighbours 1 V at 1.72 Å
F ×4; neighbours 2 V at 1.91 Å
Volume 60.9 Å³ per formula unit, formation energy -1387 kJ/mol

---

### V3F
Space group Cm (No. 8), 8 atoms in the conventional cell
Cell: a = 4.338 Å, b = 2.971 Å, c = 7.855 Å, β = 101.46 °
V ×2 at 0.7055 0.5000 0.3692
V ×2 at 0.2998 0.5000 0.6359
V ×2 at 0.8878 0.5000 0.9051
F ×2 at 0.6069 0.5000 0.0899
Volume 49.6 Å³ per formula unit, formation energy −300 kJ/mol

### VF3
Space group P2_1/c (No. 14), 16 atoms in the conventional cell
Cell: a = 7.419 Å, b = 5.120 Å, c = 5.355 Å, β = 90.26 °
V ×2 at 0.5000 0.0000 0.0000
V ×2 at 0.0000 0.0000 0.0000
F ×4 at 0.2506 0.8994 0.9781
F ×4 at 0.0499 0.3063 0.7981
F ×4 at 0.4497 0.3025 0.8051
Volume 50.9 Å³ per formula unit, formation energy −1221 kJ/mol

### VF5
Space group P2_1/c (No. 14), 24 atoms in the conventional cell
Cell: a = 5.089 Å, b = 8.225 Å, c = 9.520 Å, β = 118.96 °
V ×4 at 0.1581 0.2509 0.5743
F ×4 at 0.2043 0.3568 0.2375
F ×4 at 0.4523 0.3555 0.5811
F ×4 at 0.2602 0.0805 0.5032
F ×4 at 0.9431 0.9203 0.8531
F ×4 at 0.8160 0.2471 0.9051
Volume 87.2 Å³ per formula unit, formation energy −1489 kJ/mol

### VF3
Space group P4_2/mnm (No. 136), 16 atoms in the conventional cell
Cell: a = 4.870 Å, c = 8.544 Å
V ×4 at 0.5000 0.5000 0.3207
F ×4 at 0.6744 0.3256 0.5000
F ×8 at 0.7129 0.2871 0.8178
Volume 50.7 Å³ per formula unit, formation energy −1203 kJ/mol
Same arrangement of atoms: TbCl3, MnF3

### V2F9
Space group Cmc2_1 (No. 36), 44 atoms in the conventional cell
Cell: a = 8.587 Å, b = 4.845 Å, c = 13.788 Å
V ×4 at 0.5000 0.3426 0.8562
V ×4 at 0.5000 0.3164 0.6486
F ×4 at 0.0000 0.8716 0.0921
F ×8 at 0.6523 0.1664 0.5916
F ×8 at 0.6354 0.4684 0.7448
F ×8 at 0.6618 0.7946 0.4083
F ×4 at 0.0000 0.8419 0.4181
F ×4 at 0.5000 0.0455 0.7453
Volume 143.4 Å³ per formula unit, formation energy −2825 kJ/mol

### VF5
Space group P2_1/c (No. 14), 24 atoms in the conventional cell
Cell: a = 5.198 Å, b = 10.041 Å, c = 6.074 Å, β = 104.01 °
V ×4 at 0.5781 0.9529 0.2660
F ×4 at 0.8057 0.0798 0.3120
F ×4 at 0.7944 0.8232 0.3117
F ×4 at 0.7128 0.3644 0.2956
F ×4 at 0.6287 0.5798 0.0863
F ×4 at 0.6307 0.5796 0.4680
Volume 76.9 Å³ per formula unit, formation energy −1456 kJ/mol

### VF5
Space group Imma (No. 74), 24 atoms in the conventional cell
Cell: a = 6.077 Å, b = 9.046 Å, c = 6.086 Å
V ×4 at 0.5000 0.7500 0.3494
F ×4 at 0.5000 0.7500 0.6291
F ×8 at 0.1919 0.2500 0.5793
F ×8 at 0.5000 0.4369 0.6975
Volume 83.7 Å³ per formula unit, formation energy −1452 kJ/mol

### VF5
Space group P1 (No. 1), 12 atoms in the conventional cell
Cell: a = 4.963 Å, b = 4.969 Å, c = 8.633 Å, α = 82.89 °, β = 73.31 °, γ = 60.32 °
V ×1 at 0.9525 0.4570 0.5416
V ×1 at 0.0464 0.9621 0.0414
F ×1 at 0.8345 0.8690 0.2128
F ×1 at 0.0871 0.3669 0.7124
F ×1 at 0.0442 0.3032 0.0467
F ×1 at 0.1306 0.2352 0.3680
F ×1 at 0.1984 0.6249 0.4661
F ×1 at 0.3869 0.7576 0.1133
F ×1 at 0.7437 0.2525 0.6161
F ×1 at 0.7066 0.1317 0.9682
F ×1 at 0.6111 0.7976 0.5463
F ×1 at 0.2581 0.7422 0.8670
Volume 88.5 Å³ per formula unit, formation energy −1487 kJ/mol